## Polymorphs of Li3V4O7F5 (computed, machine-learned potential, ±12 kJ/mol)

a) P1, 226.9 Å³ per formula unit, relative energy 66.7 kJ/mol; a = 5.167 Å, b = 5.477 Å, c = 8.675 Å, α = 89.5 °, β = 88.8 °, γ = 67.5 °
   Li: 2 to 3 O at 1.98–2.27 Å, 1 to 3 F at 1.85–2.05 Å
   V: 3 to 4 O at 1.64–2.22 Å, 1 to 3 F at 1.96–2.03 Å, 1 to 2 V at 2.54–2.87 Å
   O: 2 V at 1.64–2.22 Å, 0 to 2 Li at 1.98–2.27 Å
   F: 0 to 2 Li at 1.85–2.05 Å, 1 to 2 V at 1.96–2.03 Å

b) P1, 191.8 Å³ per formula unit, relative energy 5.0 kJ/mol; a = 5.012 Å, b = 5.272 Å, c = 8.631 Å, α = 74.9 °, β = 89.8 °, γ = 61.6 °
   Li: 2 to 3 F at 1.87–2.30 Å, 3 to 4 O at 1.95–2.27 Å
   V: 3 to 4 O at 1.67–2.10 Å, 2 to 3 F at 1.96–2.18 Å
   O: 2 V at 1.67–2.10 Å, 1 to 2 Li at 1.95–2.27 Å
   F: 1 to 2 Li at 1.87–2.30 Å, 2 V at 1.96–2.18 Å

c) P1, 193.3 Å³ per formula unit, relative energy 0.0 kJ/mol; a = 5.004 Å, b = 5.241 Å, c = 8.681 Å, α = 73.7 °, β = 88.7 °, γ = 63.1 °
   Li: 1 to 3 F at 1.89–2.36 Å, 3 to 5 O at 1.95–2.39 Å
   V: 3 to 4 O at 1.65–2.28 Å, 2 to 3 F at 1.94–2.28 Å
   O: 2 V at 1.65–2.28 Å, 1 to 2 Li at 1.95–2.39 Å
   F: 2 V at 1.94–2.28 Å, 1 to 2 Li at 1.89–2.36 Å


## Polymorphs of Li3V6O13 (±7 meV/atom)

1) P1, 228.4 Å³ per formula unit, relative energy 0 meV/atom; a = 6.187 Å, b = 7.813 Å, c = 10.134 Å, α = 90.0 °, β = 79.9 °, γ = 71.5 °
   Li: 4 to 5 O at 1.93–2.07 Å
   V: 6 O at 1.64–2.31 Å, 0 to 2 V at 2.83–2.88 Å
   O: 2 to 4 V at 1.64–2.31 Å, 0 to 2 Li at 1.93–2.07 Å

2) Cm, 228.1 Å³ per formula unit, relative energy 1 meV/atom; a = 11.701 Å, b = 3.909 Å, c = 10.143 Å, β = 100.6 °
   Li: 4 to 5 O at 1.95–2.03 Å
   V: 6 O at 1.64–2.31 Å, 0 to 2 V at 2.87 Å
   O: 2 to 4 V at 1.64–2.31 Å, 0 to 2 Li at 1.95–2.03 Å


## Polymorphs of Li3VB2O6 (±1.9 kcal/mol)

A) P-1, 111.1 Å³ per formula unit, energy above the lowest 6.0 kcal/mol; a = 5.057 Å, b = 5.788 Å, c = 7.705 Å, α = 80.3 °, β = 89.0 °, γ = 88.8 °
   Li: 4 to 5 O at 1.84–2.32 Å
   V: 5 O at 1.88–2.16 Å
   B: 3 O at 1.34–1.40 Å
   O: 1 B at 1.34–1.40 Å, 2 to 3 Li at 1.84–2.32 Å, 0 to 1 V at 1.88–2.16 Å
B) P2_1/c, 105.8 Å³ per formula unit, energy above the lowest 0.0 kcal/mol; a = 5.149 Å, b = 8.497 Å, c = 10.769 Å, β = 116.1 °
   Li: 5 O at 1.88–2.39 Å
   V: 6 O at 1.90–2.20 Å
   B: 3 O at 1.37–1.39 Å
   O: 1 B at 1.37–1.39 Å, 2 to 4 Li at 1.88–2.39 Å, 1 V at 1.90–2.20 Å
C) Pnma, 106.8 Å³ per formula unit, energy above the lowest 4.3 kcal/mol; a = 8.826 Å, b = 6.183 Å, c = 7.830 Å
   Li: 4 to 6 O at 1.92–2.24 Å
   V: 6 O at 1.94–2.14 Å
   B: 3 O at 1.35–1.40 Å
   O: 1 B at 1.35–1.40 Å, 1 V at 1.94–2.14 Å, 2 to 3 Li at 1.92–2.24 Å
D) P2_1/c, 107.0 Å³ per formula unit, energy above the lowest 13.6 kcal/mol; a = 5.877 Å, b = 7.650 Å, c = 10.673 Å, β = 116.9 °
   Li: 5 O at 1.84–2.42 Å
   V: 7 O at 1.96–2.22 Å
   B: 3 O at 1.36–1.38 Å
   O: 1 B at 1.36–1.38 Å, 1 to 4 Li at 1.84–2.42 Å, 1 to 2 V at 1.96–2.22 Å
E) P2_1/c, 107.7 Å³ per formula unit, energy above the lowest 11.1 kcal/mol; a = 8.079 Å, b = 6.316 Å, c = 9.419 Å, β = 116.3 °
   Li: 4 O at 1.82–2.04 Å
   V: 7 O at 2.03–2.24 Å
   B: 3 O at 1.36–1.39 Å
   O: 1 B at 1.36–1.39 Å, 1 to 3 Li at 1.82–2.04 Å, 1 to 2 V at 2.03–2.24 Å


## Polymorphs of Li3VCPO7 (±2 kcal/mol)

1) P1, 132.3 Å³ per formula unit, energy above the lowest 1.9 kcal/mol
   Li: 3 to 5 O at 1.87–2.40 Å
   V: 6 O at 2.04–2.23 Å
   P: 4 O at 1.52–1.57 Å
   C: 3 O at 1.27–1.30 Å
   O: 0 to 1 C at 1.27–1.30 Å, 0 to 4 Li at 1.87–2.40 Å, 0 to 2 V at 2.04–2.23 Å, 0 to 1 P at 1.52–1.57 Å
2) P2_1, 136.4 Å³ per formula unit, energy above the lowest 6.6 kcal/mol
   Li: 3 to 5 O at 1.89–2.25 Å
   V: 6 O at 2.08–2.21 Å
   P: 4 O at 1.53–1.55 Å
   C: 3 O at 1.27–1.30 Å
   O: 0 to 1 C at 1.27–1.30 Å, 1 to 3 Li at 1.89–2.25 Å, 0 to 1 V at 2.08–2.21 Å, 0 to 1 P at 1.53–1.55 Å
3) P2_1/m, 131.6 Å³ per formula unit, energy above the lowest 0.0 kcal/mol
   Li: 4 to 5 O at 1.87–2.22 Å
   V: 6 O at 2.06–2.18 Å
   P: 4 O at 1.52–1.55 Å
   C: 3 O at 1.28 Å
   O: 0 to 1 C at 1.28 Å, 0 to 1 V at 2.06–2.18 Å, 1 to 3 Li at 1.87–2.22 Å, 0 to 1 P at 1.52–1.55 Å
4) P1, 131.2 Å³ per formula unit, energy above the lowest 1.4 kcal/mol
   Li: 4 to 5 O at 1.85–2.46 Å
   V: 6 O at 2.04–2.28 Å
   P: 4 O at 1.51–1.57 Å
   C: 3 O at 1.26–1.30 Å
   O: 0 to 1 C at 1.26–1.30 Å, 1 to 3 Li at 1.85–2.46 Å, 0 to 2 V at 2.04–2.28 Å, 0 to 1 P at 1.51–1.57 Å
5) P1, 132.4 Å³ per formula unit, energy above the lowest 3.7 kcal/mol
   Li: 3 to 6 O at 1.89–2.44 Å
   V: 6 O at 2.06–2.28 Å, 0 to 1 V at 2.74 Å
   P: 4 O at 1.51–1.55 Å
   C: 3 O at 1.26–1.32 Å
   O: 0 to 1 C at 1.26–1.32 Å, 0 to 4 Li at 1.89–2.44 Å, 0 to 2 V at 2.06–2.28 Å, 0 to 1 P at 1.51–1.55 Å
6) P2_1, 128.6 Å³ per formula unit, energy above the lowest 2.8 kcal/mol
   Li: 4 to 5 O at 1.90–2.22 Å
   V: 6 O at 2.08–2.42 Å
   P: 4 O at 1.52–1.54 Å
   C: 3 O at 1.28–1.31 Å
   O: 0 to 1 C at 1.28–1.31 Å, 1 to 3 Li at 1.90–2.22 Å, 0 to 1 V at 2.08–2.42 Å, 0 to 1 P at 1.52–1.54 Å
7) P2_1/c, 128.3 Å³ per formula unit, energy above the lowest 4.2 kcal/mol
   Li: 4 to 5 O at 1.89–2.45 Å
   V: 6 O at 2.11–2.21 Å
   P: 4 O at 1.52–1.55 Å
   C: 3 O at 1.26–1.30 Å
   O: 0 to 1 C at 1.26–1.30 Å, 1 to 3 Li at 1.89–2.45 Å, 0 to 1 V at 2.11–2.21 Å, 0 to 1 P at 1.52–1.55 Å
8) P2_1/c, 127.9 Å³ per formula unit, energy above the lowest 5.2 kcal/mol
   Li: 4 to 5 O at 1.90–2.38 Å
   V: 6 O at 2.11–2.22 Å
   P: 4 O at 1.52–1.55 Å
   C: 3 O at 1.27–1.30 Å
   O: 0 to 1 C at 1.27–1.30 Å, 1 to 3 Li at 1.90–2.38 Å, 0 to 1 V at 2.11–2.22 Å, 0 to 1 P at 1.52–1.55 Å


## Polymorphs of Li3VF5 (±6 kJ/mol)

A) Pnma, 97.8 Å³ per formula unit, energy above the lowest 25.1 kJ/mol; a = 6.446 Å, b = 7.698 Å, c = 7.882 Å
   Li: 4 to 5 F at 1.83–2.00 Å
   V: 6 F at 2.04–2.11 Å
   F: 1 to 3 Li at 1.83–2.00 Å, 1 to 2 V at 2.04–2.11 Å
B) Pnma, 98.0 Å³ per formula unit, energy above the lowest 44.7 kJ/mol; a = 7.955 Å, b = 10.111 Å, c = 4.874 Å
   Li: 4 to 5 F at 1.81–2.23 Å
   V: 6 F at 2.00–2.19 Å
   F: 1 to 3 Li at 1.81–2.23 Å, 1 to 2 V at 2.00–2.19 Å
C) P2_1/c, 94.7 Å³ per formula unit, energy above the lowest 34.5 kJ/mol; a = 8.295 Å, b = 6.244 Å, c = 7.317 Å, β = 90.9 °
   Li: 4 to 6 F at 1.78–2.20 Å
   V: 6 F at 2.04–2.09 Å
   F: 2 to 4 Li at 1.78–2.20 Å, 1 to 2 V at 2.04–2.09 Å
D) C2, 89.4 Å³ per formula unit, energy above the lowest 61.0 kJ/mol; a = 8.279 Å, b = 4.838 Å, c = 13.392 Å, β = 90.0 °
   Li: 4 to 5 F at 1.87–2.26 Å
   V: 5 to 6 F at 1.99–2.57 Å
   F: 2 to 3 Li at 1.87–2.26 Å, 1 to 2 V at 1.99–2.57 Å
E) P2_1/c, 89.2 Å³ per formula unit, energy above the lowest 0.0 kJ/mol; a = 6.385 Å, b = 8.280 Å, c = 9.037 Å, β = 131.7 °
   Li: 5 to 6 F at 1.85–2.24 Å
   V: 6 F at 2.05–2.08 Å
   F: 3 to 4 Li at 1.85–2.24 Å, 1 to 2 V at 2.05–2.08 Å
F) Pbca, 91.9 Å³ per formula unit, energy above the lowest 54.7 kJ/mol; a = 5.662 Å, b = 11.205 Å, c = 11.585 Å
   Li: 4 to 5 F at 1.79–2.19 Å
   V: 6 F at 2.01–2.12 Å
   F: 2 to 4 Li at 1.79–2.19 Å, 1 to 2 V at 2.01–2.12 Å


## Polymorphs of Li3VF8 (±7 meV/atom)

A) C2/m, 145.2 Å³ per formula unit, energy above the lowest 0 meV/atom
   Li: 2 F at 1.76 Å
   Li: 6 F at 1.79–2.33 Å
   V: 6 F at 1.76–1.80 Å
   F: 1 V at 1.80 Å, 1 Li at 2.07 Å
   F: 1 V at 1.76 Å
   F: 1 V at 1.76 Å, 1 Li at 2.33 Å
   F: 3 Li at 1.76–1.79 Å
B) C222, 149.0 Å³ per formula unit, energy above the lowest 8 meV/atom
   Li: 4 F at 1.76–2.20 Å
   Li: 6 F at 1.76–2.19 Å
   V: 6 F at 1.76–1.78 Å
   F: 1 V at 1.76 Å
   F: 3 Li at 1.76 Å
   F: 1 V at 1.78 Å, 2 Li at 2.19 Å